Crystal structure (computed, ±0.03 eV/atom)

### NaDyS2
Space group R-3m (No. 166), 12 atoms in the conventional cell
Cell: a = 3.965 Å, c = 19.673 Å
Na ×3 at 0.6667 0.3333 0.8333; neighbours 6 S at 2.90 Å
Dy ×3 at 0.3333 0.6667 0.6667; neighbours 6 S at 2.74 Å
S ×6 at 0.0000 0.0000 0.7429; neighbours 3 Dy at 2.74 Å, 3 Na at 2.90 Å
Volume 89.3 Å³ per formula unit, formation energy -2.135 eV/atom